# Median bond lengths in relaxed crystals (computed)

| bond | neighbours | average length, median (Å) | average length, middle 80% (Å) | crystals | example |
| --- | --- | --- | --- | --- | --- |
| Sb(III)–O | 3 | 1.97 | 1.94–2.03 | 89 | Zn3Si4Sb2O14 |
| Sb(III)–O | 4 | 2.10 | 2.06–2.16 | 68 | BaSb4O7 |
| Sb(III)–O | 5 | 2.10 | 2.06–2.16 | 13 | RbMg14SbO16 |
| Sb(III)–O | 6 | 2.16 | 2.07–2.26 | 4 | NdSbO3 |


# X3SbO7 in Cmcm (No. 63): X = Nd, Eu, Tb, Dy and Tm (±3 kJ/mol per atom)

compound  a (Å)  b (Å)   c (Å)  formation energy (kJ/mol)
Nd3SbO7   7.560  10.785  7.650  -3431
Eu3SbO7   7.468  10.627  7.554  -3202
Tb3SbO7   7.414  10.525  7.486  -3489
Dy3SbO7   7.384  10.474  7.456  -3503
Tm3SbO7   7.316  10.355  7.376  -3531


# Mixtures of solids and their lowest-energy products at 0 K

2 Sb2O5 + 5 Hf ⟶ 4 Sb + 5 HfO2
Formation energies (eV): Sb2O5 -10.55; Hf 0.00; Sb 0.00; HfO2 -11.63.
ΔE = 4×(0.00) + 5×(-11.63) − 2×(-10.55) − 5×(0.00) = -37.05 ± 0.4 eV

4 TaF5 + 5 U ⟶ 4 Ta + 5 UF4
Formation energies (eV): TaF5 -19.937; U 0.000; Ta 0.000; UF4 -19.906.
ΔE = 4×(0.000) + 5×(-19.906) − 4×(-19.937) − 5×(0.000) ≈ -19.78 ± 0.6 eV

DyI3 + TmI3: no products of lower energy found

GdN + Zn3N2: no products of lower energy found

ErN + YN: no products of lower energy found

CsF + Xe: no products of lower energy found

NiS + EuS: no products of lower energy found

Ga2O3 + Tc2O7: no products of lower energy found

PmI3 + HfI4: no products of lower energy found

3 PtCl2 + AuCl3 ⟶ Au + 3 PtCl3
Formation energies (eV): PtCl2 -1.373; AuCl3 -1.251; Au 0.000; PtCl3 -1.979.
ΔE = 1×(0.000) + 3×(-1.979) − 3×(-1.373) − 1×(-1.251) ≈ -0.57 ± 0.3 eV


# Reactions of solids, 0 K

5 Sb2O3 + 3 Ho2O3 -> 2 Ho3Sb5O12   -3.87 ± 0.7 eV
BaF2 + SiF4 -> BaSiF6   -1.23 ± 0.06 eV
5 Na2O + V2O5 -> 2 Na5VO5   -7.86 ± 0.4 eV
2 BaF2 + ZnF2 -> Ba2ZnF6   0.01 ± 0.07 eV